Crystal structures (calculated, from a machine-learned potential, ±0.05 eV/atom)

TbAgTe2
Space group P-42_1m (No. 113), 8 atoms in the conventional cell
Cell: a = 7.079 Å, c = 4.616 Å
Tb ×2 at 0.5000 0.0000 0.6960; neighbours 6 Te at 3.01–3.12 Å, 4 Ag at 3.65 Å, 2 Tb at 4.62 Å
Ag ×2 at 0.5000 0.5000 0.5000; neighbours 4 Te at 2.88 Å, 4 Tb at 3.65 Å
Te ×4 at 0.7970 0.7030 0.7910; neighbours 2 Ag at 2.88 Å, 3 Tb at 3.01–3.12 Å
Volume 115.7 Å³ per formula unit, formation energy -1.077 eV/atom
Same arrangement of atoms: TmAgTe2

V11S16
Space group P1 (No. 1), 27 atoms in the conventional cell
Cell: a = 6.617 Å, b = 8.840 Å, c = 9.147 Å, α = 99.66 °, β = 104.07 °, γ = 100.11 °
V ×1 at 0.1215 0.4816 0.2093; neighbours 5 S at 2.28–2.47 Å, 1 V at 2.77 Å
V ×1 at 0.5071 0.5985 0.1567; neighbours 6 S at 2.34–2.44 Å, 2 V at 2.72–2.77 Å
V ×1 at 0.5282 0.9935 0.4962; neighbours 6 S at 2.32–2.58 Å, 2 V at 2.66–2.86 Å
V ×1 at 0.4080 0.9446 0.1897; neighbours 6 S at 2.30–2.51 Å, 1 V at 2.66 Å
V ×1 at 0.1785 0.0827 0.5942; neighbours 5 S at 2.25–2.36 Å, 1 V at 2.86 Å
V ×1 at 0.8350 0.3970 0.8249; neighbours 6 S at 2.37–2.47 Å, 3 V at 2.62–2.72 Å
V ×1 at 0.7337 0.3696 0.5133; neighbours 5 S at 2.24–2.42 Å, 2 V at 2.72–2.85 Å
V ×1 at 0.6744 0.6719 0.4694; neighbours 5 S at 2.24–2.43 Å, 3 V at 2.68–2.85 Å
V ×1 at 0.8335 0.8921 0.3325; neighbours 6 S at 2.32–3.17 Å, 1 V at 2.68 Å
V ×1 at 0.5598 0.1643 0.8597; neighbours 5 S at 2.31–2.46 Å, 1 V at 2.62 Å
V ×1 at 0.2098 0.3227 0.9182; neighbours 5 S at 2.31–2.42 Å, 1 V at 2.65 Å
S ×1 at 0.3371 0.1175 0.0184; neighbours 1 S at 2.05 Å, 3 V at 2.34–2.39 Å
S ×1 at 0.1236 0.9053 0.9676; neighbours 1 S at 2.05 Å, 1 V at 2.34 Å
S ×1 at 0.1472 0.5748 0.9950; neighbours 4 V at 2.28–2.43 Å
S ×1 at 0.8740 0.6265 0.2976; neighbours 4 V at 2.31–2.45 Å
S ×1 at 0.4462 0.4184 0.3249; neighbours 4 V at 2.36–2.44 Å
S ×1 at 0.3642 0.7406 0.3378; neighbours 6 V at 2.35–3.17 Å
S ×1 at 0.7110 0.1296 0.3371; neighbours 4 V at 2.30–2.44 Å
S ×1 at 0.1690 0.0371 0.3431; neighbours 4 V at 2.25–2.58 Å
S ×1 at 0.8550 0.9359 0.5988; neighbours 4 V at 2.31–2.38 Å
S ×1 at 0.3820 0.9188 0.7000; neighbours 3 V at 2.32–2.43 Å
S ×1 at 0.5135 0.2437 0.6276; neighbours 5 V at 2.24–2.43 Å
S ×1 at 0.8171 0.6054 0.6918; neighbours 3 V at 2.24–2.38 Å
S ×1 at 0.0581 0.3142 0.6601; neighbours 4 V at 2.31–2.47 Å
S ×1 at 0.5600 0.4447 0.9405; neighbours 4 V at 2.32–2.46 Å
S ×1 at 0.9147 0.2400 0.0205; neighbours 4 V at 2.36–2.46 Å
S ×1 at 0.6377 0.8288 0.0748; neighbours 3 V at 2.32–2.38 Å
Volume 498.4 Å³ per formula unit, formation energy -0.810 eV/atom

ZrP
Space group Fm-3m (No. 225), 8 atoms in the conventional cell
Cell: a = 5.252 Å
Zr ×4 at 0.5000 0.0000 0.0000; neighbours 6 P at 2.63 Å, 12 Zr at 3.71 Å
P ×4 at 0.0000 0.5000 0.5000; neighbours 6 Zr at 2.63 Å
Volume 36.2 Å³ per formula unit, formation energy -1.491 eV/atom
Same arrangement of atoms: CsB, LaBi, HoSb, SmAs